Relaxed crystal structure (computed, machine-learned potential, ±6 kJ/mol per atom)

### Pu2RuB6
Space group Pbam (No. 55), 36 atoms in the conventional cell
Cell: a = 9.308 Å, b = 11.433 Å, c = 3.605 Å
Pu ×4 at 0.8340 0.9083 0.5000; neighbours 14 B at 2.62–2.78 Å, 3 Ru at 3.05–3.16 Å, 6 Pu at 3.55–3.73 Å
Pu ×4 at 0.4524 0.8871 0.5000; neighbours 12 B at 2.64–2.68 Å, 8 Pu at 2.73–4.52 Å, 2 Ru at 2.97 Å
B ×4 at 0.0519 0.9317 0.0000; neighbours 3 B at 1.79–1.84 Å, 2 Ru at 2.36 Å, 4 Pu at 2.73–2.78 Å
B ×4 at 0.2438 0.9227 0.0000; neighbours 3 B at 1.72–1.79 Å, 2 Ru at 2.34 Å, 4 Pu at 2.68–2.74 Å
B ×4 at 0.2999 0.7726 0.0000; neighbours 3 B at 1.75–1.86 Å, 2 Ru at 2.38 Å, 4 Pu at 2.64–2.76 Å
B ×4 at 0.1426 0.6885 0.0000; neighbours 3 B at 1.71–1.80 Å, 2 Ru at 2.35 Å, 4 Pu at 2.67–2.77 Å
B ×4 at 0.4880 0.7170 0.0000; neighbours 3 B at 1.80–1.86 Å, 2 Ru at 2.35 Å, 4 Pu at 2.67–2.71 Å
B ×4 at 0.1397 0.5389 0.0000; neighbours 2 B at 1.71 Å, 6 Pu at 2.62–2.65 Å
Ru ×4 at 0.1439 0.8207 0.5000; neighbours 10 B at 2.34–2.38 Å, 5 Pu at 2.97–3.16 Å, 2 Ru at 3.60 Å
Volume 95.9 Å³ per formula unit, formation energy -523 kJ/mol